# Crystal structures (calculated, ±0.05 eV/atom)

PdTi2H2
Space group I4/mmm (No. 139), 10 atoms in the conventional cell
Cell: a = 2.826 Å, c = 12.453 Å
Ti ×4 at 0.0000 0.0000 0.6584; neighbours 5 H at 1.92–2.03 Å, 4 Pd at 2.81 Å, 4 Ti at 2.83 Å
H ×4 at 0.5000 0.5000 0.6873; neighbours 5 Ti at 1.92–2.03 Å, 1 Pd at 2.33 Å
Pd ×2 at 0.5000 0.5000 0.5000; neighbours 2 H at 2.33 Å, 8 Ti at 2.81 Å
Volume 49.7 Å³ per formula unit, formation energy -0.481 eV/atom

PdTi2H4
Space group I4/mmm (No. 139), 14 atoms in the conventional cell
Cell: a = 2.906 Å, c = 13.226 Å
Ti ×4 at 0.0000 0.0000 0.3458; neighbours 8 H at 1.93–2.08 Å
H ×4 at 0.5000 0.5000 0.3706; neighbours 1 Pd at 1.71 Å, 4 Ti at 2.08 Å
H ×4 at 0.0000 0.5000 0.2500; neighbours 4 Ti at 1.93 Å
Pd ×2 at 0.5000 0.5000 0.5000; neighbours 2 H at 1.71 Å
Volume 55.9 Å³ per formula unit, formation energy -0.365 eV/atom

Pd2Ti4H3
Space group P4/mmm (No. 123), 9 atoms in the conventional cell
Cell: a = 2.827 Å, c = 12.547 Å
Ti ×2 at 0.5000 0.5000 0.3407; neighbours 4 H at 2.01 Å, 4 Ti at 2.83 Å
Ti ×2 at 0.0000 0.0000 0.8275; neighbours 2 H at 1.88–2.16 Å, 4 Ti at 2.83 Å
H ×1 at 0.0000 0.0000 0.0000; neighbours 4 Pd at 2.00 Å, 2 Ti at 2.16 Å
H ×2 at 0.0000 0.0000 0.3225; neighbours 5 Ti at 1.88–2.01 Å, 1 Pd at 2.23 Å
Pd ×1 at 0.5000 0.5000 0.0000; neighbours 4 H at 2.00 Å
Pd ×1 at 0.0000 0.0000 0.5000; neighbours 2 H at 2.23 Å
Volume 100.3 Å³ per formula unit, formation energy -0.350 eV/atom

TlPd3H
Space group Pm-3m (No. 221), 5 atoms in the conventional cell
Cell: a = 4.045 Å
Tl ×1 at 0.0000 0.0000 0.0000; neighbours 12 Pd at 2.86 Å
H ×1 at 0.5000 0.5000 0.5000; neighbours 6 Pd at 2.02 Å
Pd ×3 at 0.0000 0.5000 0.5000; neighbours 2 H at 2.02 Å, 8 Pd at 2.86 Å, 4 Tl at 2.86 Å
Volume 66.2 Å³ per formula unit, formation energy -0.347 eV/atom

PdYbH3
Space group Pm-3m (No. 221), 5 atoms in the conventional cell
Cell: a = 3.688 Å
Yb ×1 at 0.0000 0.0000 0.0000; neighbours 12 H at 2.61 Å
H ×3 at 0.5000 0.5000 0.0000; neighbours 2 Pd at 1.84 Å, 4 Yb at 2.61 Å
Pd ×1 at 0.5000 0.5000 0.5000; neighbours 6 H at 1.84 Å
Volume 50.2 Å³ per formula unit, formation energy -0.481 eV/atom

PmH3
Space group Fm-3m (No. 225), 16 atoms in the conventional cell
Cell: a = 5.285 Å
Pm ×4 at 0.0000 0.0000 0.0000; neighbours 14 H at 2.29–2.64 Å
H ×8 at 0.2500 0.7500 0.7500; neighbours 4 Pm at 2.29 Å
H ×4 at 0.5000 0.5000 0.5000; neighbours 6 Pm at 2.64 Å
Volume 36.9 Å³ per formula unit, formation energy -0.618 eV/atom

---

### PrH3
Space group Fm-3m (No. 225), 16 atoms in the conventional cell
Cell: a = 5.373 Å
Pr ×4 at 0.0000 0.5000 0.0000; neighbours 14 H at 2.33–2.69 Å
H ×8 at 0.2500 0.7500 0.7500; neighbours 4 Pr at 2.33 Å
H ×4 at 0.0000 0.0000 0.0000; neighbours 6 Pr at 2.69 Å
Volume 38.8 Å³ per formula unit, formation energy -0.604 eV/atom

---

### PtH3
Space group P4/mbm (No. 127), 8 atoms in the conventional cell
Cell: a = 4.537 Å, c = 3.380 Å
H ×2 at 0.5000 0.5000 0.0000; neighbours 2 Pt at 1.69 Å
H ×4 at 0.6658 0.1658 0.5000; neighbours 2 Pt at 1.69 Å
Pt ×2 at 0.0000 0.0000 0.5000; neighbours 6 H at 1.69 Å
Volume 34.8 Å³ per formula unit, formation energy 0.213 eV/atom

---

### PtH4
Space group Im-3m (No. 229), 30 atoms in the conventional cell
Cell: a = 6.546 Å
H ×12 at 0.0000 0.0000 0.7543; neighbours 1 Pt at 1.66 Å
H ×12 at 0.0000 0.5000 0.2500; neighbours 2 Pt at 1.64 Å
Pt ×6 at 0.0000 0.5000 0.5000; neighbours 6 H at 1.64–1.66 Å
Volume 46.7 Å³ per formula unit, formation energy 0.498 eV/atom

---

### Rb2PtH4
Space group P4_2/mnm (No. 136), 14 atoms in the conventional cell
Cell: a = 5.793 Å, c = 8.334 Å
Rb ×4 at 0.5000 0.0000 0.2500; neighbours 8 H at 2.93–2.95 Å
H ×4 at 0.0000 0.0000 0.3026; neighbours 1 Pt at 1.65 Å, 4 Rb at 2.93 Å
H ×4 at 0.7990 0.2010 0.5000; neighbours 1 Pt at 1.65 Å, 4 Rb at 2.95 Å
Pt ×2 at 0.0000 0.0000 0.5000; neighbours 4 H at 1.65 Å
Volume 139.9 Å³ per formula unit, formation energy -0.388 eV/atom